# Cr iodides (calculated, from a machine-learned potential, ±0.7 kcal/mol per atom of the compound)

compound  I per Cr  formation energy per Cr (kcal/mol)  formation energy per I (kcal/mol)
CrI2      2.00      -40                                 -20
CrI3      3.00      -54                                 -18

2 CrI2 + I2 → 2 CrI3: -28 ± 4 kcal/mol, or -14 per I

# Cs oxides (±3 kJ/mol per atom of the compound)

{"compound": "Cs7O", "O per Cs": "0.14", "formation energy per Cs (kJ/mol)": "-50", "formation energy per O (kJ/mol)": "-350"}
{"compound": "Cs11O3", "O per Cs": "0.27", "formation energy per Cs (kJ/mol)": "-95", "formation energy per O (kJ/mol)": "-348"}
{"compound": "Cs3O", "O per Cs": "0.33", "formation energy per Cs (kJ/mol)": "-115", "formation energy per O (kJ/mol)": "-346"}
{"compound": "Cs2O", "O per Cs": "0.50", "formation energy per Cs (kJ/mol)": "-170", "formation energy per O (kJ/mol)": "-339"}
{"compound": "Cs2O2", "O per Cs": "1.00", "formation energy per Cs (kJ/mol)": "-239", "formation energy per O (kJ/mol)": "-239"}
{"compound": "Cs2O3", "O per Cs": "1.50", "formation energy per Cs (kJ/mol)": "-259", "formation energy per O (kJ/mol)": "-173"}
{"compound": "CsO2", "O per Cs": "2.00", "formation energy per Cs (kJ/mol)": "-284", "formation energy per O (kJ/mol)": "-142"}

3 Cs11O3 + O2 → 11 Cs3O: -666 ± 80 kJ/mol, or -333 per O
4 Cs3O + O2 → 6 Cs2O: -653 ± 30 kJ/mol, or -327 per O
2 Cs2O2 + O2 -> 2 Cs2O3: -80 ± 19 kJ/mol, or -40 per O
2 Cs2O3 + O2 -> 4 CsO2: -97 ± 20 kJ/mol, or -48 per O

# Cs tellurides

compound	Te per Cs	formation energy per Cs (kJ/mol)	formation energy per Te (kJ/mol)
Cs2Te	0.50	-177	-355
Cs5Te3	0.60	-186	-310
CsTe	1.00	-210	-210
Cs2Te3	1.50	-218	-146
Cs2Te5	2.50	-223	-89
CsTe4	4.00	-222	-56
CsTe7	7.00	-219	-31

5 Cs2Te + Te → 2 Cs5Te3: -88 ± 60 kJ/mol, or -88 per Te
Cs5Te3 + 2 Te → 5 CsTe: -120 ± 40 kJ/mol, or -60 per Te
2 CsTe + Te → Cs2Te3: -17 ± 18 kJ/mol, or -17 per Te
Cs2Te5 + 3 Te → 2 CsTe4: 2 ± 40 kJ/mol, or 1 per Te
CsTe4 + 3 Te → CsTe7: 4 ± 30 kJ/mol, or 1 per Te

# Cs hydrides (±1.2 kcal/mol per atom of the compound)

compound  H per Cs  formation energy per Cs (kcal/mol)  formation energy per H (kcal/mol)
CsH       1.00      -11                                 -11
CsH3      3.00      -9                                  -3

# Cu selenides (±0.7 kcal/mol per atom of the compound)

- Cu2Se: Se per Cu 0.50, formation energy per Cu −7 kcal/mol, formation energy per Se −15 kcal/mol
- Cu9Se5: Se per Cu 0.56, formation energy per Cu −8 kcal/mol, formation energy per Se −14 kcal/mol
- Cu3Se2: Se per Cu 0.67, formation energy per Cu −9 kcal/mol, formation energy per Se −14 kcal/mol
- CuSe: Se per Cu 1.00, formation energy per Cu −10 kcal/mol, formation energy per Se −10 kcal/mol
- CuSe2: Se per Cu 2.00, formation energy per Cu −12 kcal/mol, formation energy per Se −6 kcal/mol

9 Cu2Se + Se -> 2 Cu9Se5: −6 ± 20 kcal/mol, or −6 per Se
Cu9Se5 + Se → 3 Cu3Se2: −16 ± 13 kcal/mol, or −16 per Se
Cu3Se2 + Se → 3 CuSe: −2 ± 5 kcal/mol, or −2 per Se
CuSe + Se -> CuSe2: −2 ± 3 kcal/mol, or −2 per Se

# Cu oxides (±3 kJ/mol per atom of the compound)

compound: Cu2O, Cu4O3, CuO
O per Cu: 0.50, 0.75, 1.00
formation energy per Cu (kJ/mol): -88, -121, -155
formation energy per O (kJ/mol): -176, -162, -155

4 Cu2O + O2 → 2 Cu4O3: -266 ± 30 kJ/mol, or -133 per O
2 Cu4O3 + O2 -> 8 CuO: -271 ± 30 kJ/mol, or -135 per O